Crystal structures (calculated, ±0.03 eV per atom)

### K3SI
Space group P6_3cm (No. 185), 30 atoms in the conventional cell
Cell: a = 13.727 Å, c = 8.372 Å
K ×6 at 0.0000 0.8455 0.8557; neighbours 2 S at 2.96–3.00 Å, 3 I at 3.72–3.90 Å
K ×12 at 0.4852 0.2663 0.5329; neighbours 2 S at 3.02 Å, 2 I at 3.64–3.72 Å
S ×4 at 0.6667 0.3333 0.7840; neighbours 6 K at 3.02 Å
S ×2 at 0.0000 0.0000 0.6025; neighbours 6 K at 2.96–3.00 Å
I ×6 at 0.0000 0.3040 0.7524; neighbours 7 K at 3.64–3.90 Å
Volume 227.7 Å³ per formula unit, formation energy -6.31 eV per formula unit

---

### K3SbI6
Space group Fm-3m (No. 225), 40 atoms in the conventional cell
Cell: a = 12.399 Å
K ×8 at 0.7500 0.2500 0.2500; neighbours 12 I at 4.39 Å
K ×4 at 0.0000 0.0000 0.5000; neighbours 6 I at 3.24 Å
Sb ×4 at 0.5000 0.0000 0.5000; neighbours 6 I at 2.96 Å
I ×24 at 0.7390 0.0000 0.5000; neighbours 1 Sb at 2.96 Å, 5 K at 3.24–4.39 Å
Volume 476.5 Å³ per formula unit, formation energy -10.11 eV per formula unit

---

### KSnI3
Space group Pnma (No. 62), 20 atoms in the conventional cell
Cell: a = 9.959 Å, b = 4.615 Å, c = 17.036 Å
K ×4 at 0.1139 0.7500 0.1849; neighbours 8 I at 3.57–3.86 Å
Sn ×4 at 0.1745 0.2500 0.4466; neighbours 6 I at 3.00–3.35 Å
I ×4 at 0.3427 0.7500 0.5251; neighbours 2 Sn at 3.15 Å, 2 K at 3.59 Å
I ×4 at 0.0148 0.2500 0.6197; neighbours 3 Sn at 3.19–3.35 Å, 2 K at 3.57–3.86 Å
I ×4 at 0.3285 0.2500 0.2954; neighbours 1 Sn at 3.00 Å, 4 K at 3.67 Å
Volume 195.7 Å³ per formula unit, formation energy -4.96 eV per formula unit

---

### KSn2I5
Space group I4/mcm (No. 140), 32 atoms in the conventional cell
Cell: a = 8.761 Å, c = 15.262 Å
K ×4 at 0.0000 0.0000 0.2500; neighbours 10 I at 3.70–3.82 Å
Sn ×8 at 0.1751 0.6751 0.0000; neighbours 8 I at 2.97–3.62 Å
I ×4 at 0.0000 0.0000 0.0000; neighbours 4 Sn at 3.23 Å, 2 K at 3.82 Å
I ×16 at 0.1579 0.6579 0.3602; neighbours 3 Sn at 2.97–3.62 Å, 2 K at 3.70 Å
Volume 292.9 Å³ per formula unit, formation energy -6.54 eV per formula unit

---

### KSrI3
Space group Cmcm (No. 63), 20 atoms in the conventional cell
Cell: a = 4.668 Å, b = 15.270 Å, c = 11.830 Å
K ×4 at 0.0000 0.2505 0.2500; neighbours 8 I at 3.46–4.06 Å
Sr ×4 at 0.0000 0.5000 0.0000; neighbours 6 I at 3.22–3.26 Å
I ×8 at 0.5000 0.3589 0.0630; neighbours 2 Sr at 3.26 Å, 3 K at 3.62–4.06 Å
I ×4 at 0.5000 0.0831 0.2500; neighbours 2 Sr at 3.22 Å, 2 K at 3.46 Å
Volume 210.8 Å³ per formula unit, formation energy -9.30 eV per formula unit

---

### K2TcI6
Space group P2_1/c (No. 14), 18 atoms in the conventional cell
Cell: a = 7.677 Å, b = 7.892 Å, c = 13.456 Å, β = 124.29 °
K ×4 at 0.7754 0.5671 0.7506; neighbours 9 I at 3.48–4.21 Å
Tc ×2 at 0.5000 0.0000 0.5000; neighbours 6 I at 2.73 Å
I ×4 at 0.1765 0.1962 0.4652; neighbours 1 Tc at 2.73 Å, 3 K at 3.48–3.77 Å
I ×4 at 0.3272 0.5012 0.7590; neighbours 1 Tc at 2.73 Å, 3 K at 3.50–4.21 Å
I ×4 at 0.2772 0.7133 0.4721; neighbours 1 Tc at 2.73 Å, 3 K at 3.56–3.72 Å
Volume 336.8 Å³ per formula unit, formation energy -7.56 eV per formula unit